## Relaxed crystal structure (calculated, from a machine-learned potential, ±0.03 eV/atom)

### KMgSbP2O8
Space group P1 (No. 1), 13 atoms in the conventional cell
Cell: a = 4.989 Å, b = 5.180 Å, c = 8.219 Å, α = 86.93 °, β = 87.87 °, γ = 62.98 °
K ×1 at 0.3508 0.2689 0.3904; neighbours 10 O at 2.68–3.34 Å
Mg ×1 at 0.6716 0.6576 0.6550; neighbours 4 O at 1.88–1.95 Å
Sb ×1 at 0.0294 0.0315 0.0251; neighbours 4 O at 2.01–2.37 Å
P ×1 at 0.3188 0.3371 0.7825; neighbours 4 O at 1.52–1.56 Å
P ×1 at 0.6926 0.6416 0.2464; neighbours 4 O at 1.51–1.57 Å
O ×1 at 0.0891 0.5699 0.6704; neighbours 1 P at 1.52 Å, 1 Mg at 1.93 Å, 1 K at 2.78 Å
O ×1 at 0.4199 0.0435 0.7095; neighbours 1 P at 1.52 Å, 1 Mg at 1.88 Å, 1 K at 2.78 Å
O ×1 at 0.6036 0.6336 0.4248; neighbours 1 P at 1.52 Å, 1 Mg at 1.95 Å, 3 K at 2.74–3.34 Å
O ×1 at 0.1722 0.3337 0.9526; neighbours 1 P at 1.56 Å, 1 Sb at 2.05 Å
O ×1 at 0.9401 0.7325 0.2255; neighbours 1 P at 1.51 Å, 1 Sb at 2.37 Å, 2 K at 2.68–3.30 Å
O ×1 at 0.5836 0.4036 0.8058; neighbours 1 P at 1.53 Å, 1 Mg at 1.94 Å
O ×1 at 0.7903 0.3264 0.1904; neighbours 1 P at 1.57 Å, 1 Sb at 2.01 Å, 2 K at 2.81–3.18 Å
O ×1 at 0.4165 0.8631 0.1504; neighbours 1 P at 1.54 Å, 1 Sb at 2.02 Å, 1 K at 2.86 Å
Volume 188.9 Å³ per formula unit, formation energy -2.486 eV/atom